Relaxed crystal structures (calculated, machine-learned potential, ±0.03 eV/atom)

Ag2PS3
Space group P2_1/c (No. 14), 72 atoms in the conventional cell
Cell: a = 6.459 Å, b = 11.903 Å, c = 19.362 Å, β = 93.49 °
Ag ×4 at 0.1057 0.0720 0.6727; neighbours 4 S at 2.54–2.76 Å
Ag ×4 at 0.5225 0.7696 0.2840; neighbours 5 S at 2.52–3.17 Å
Ag ×4 at 0.5865 0.6992 0.5120; neighbours 4 S at 2.47–2.78 Å
Ag ×4 at 0.9791 0.3654 0.6006; neighbours 4 S at 2.49–2.66 Å
Ag ×4 at 0.0377 0.6716 0.6278; neighbours 4 S at 2.51–2.69 Å
Ag ×4 at 0.4241 0.0666 0.4077; neighbours 4 S at 2.50–2.72 Å
P ×4 at 0.0362 0.9076 0.5078; neighbours 3 S at 2.01–2.04 Å, 1 P at 2.27 Å
P ×4 at 0.4525 0.9976 0.1256; neighbours 3 S at 2.02 Å, 1 P at 2.25 Å
P ×4 at 0.3340 0.4774 0.7316; neighbours 3 S at 2.02–2.05 Å, 1 P at 2.25 Å
S ×4 at 0.4105 0.5575 0.2057; neighbours 1 P at 2.03 Å, 3 Ag at 2.50–3.01 Å
S ×4 at 0.3335 0.6144 0.9858; neighbours 1 P at 2.01 Å, 3 Ag at 2.57–2.78 Å
S ×4 at 0.5954 0.1456 0.1059; neighbours 1 P at 2.04 Å, 3 Ag at 2.49–2.74 Å
S ×4 at 0.9666 0.6222 0.1074; neighbours 1 P at 2.04 Å, 3 Ag at 2.52–2.76 Å
S ×4 at 0.1903 0.6255 0.7535; neighbours 1 P at 2.05 Å, 3 Ag at 2.52–2.63 Å
S ×4 at 0.8393 0.6780 0.9401; neighbours 1 P at 2.04 Å, 3 Ag at 2.57–2.66 Å
S ×4 at 0.2030 0.9765 0.0575; neighbours 1 P at 2.03 Å, 2 Ag at 2.51–2.54 Å
S ×4 at 0.6258 0.8562 0.1350; neighbours 1 P at 2.02 Å, 3 Ag at 2.47–3.17 Å
S ×4 at 0.1429 0.1568 0.2278; neighbours 1 P at 2.02 Å, 2 Ag at 2.57–2.63 Å
Volume 123.8 Å³ per formula unit, formation energy -0.268 eV/atom

Ag2PS3
Space group P2_12_12_1 (No. 19), 48 atoms in the conventional cell
Cell: a = 6.265 Å, b = 11.031 Å, c = 13.794 Å
Ag ×4 at 0.0965 0.8671 0.1272; neighbours 6 S at 2.53–3.24 Å
Ag ×4 at 0.4046 0.8621 0.6107; neighbours 5 S at 2.56–3.07 Å
Ag ×4 at 0.2023 0.7967 0.8693; neighbours 4 S at 2.52–2.66 Å
Ag ×4 at 0.0169 0.6904 0.6138; neighbours 6 S at 2.63–3.17 Å
P ×4 at 0.3790 0.5255 0.2985; neighbours 3 S at 2.03–2.04 Å, 1 P at 2.27 Å
P ×4 at 0.5815 0.9958 0.0399; neighbours 3 S at 2.01–2.05 Å, 1 P at 2.27 Å
S ×4 at 0.9304 0.6687 0.9713; neighbours 1 P at 2.05 Å, 4 Ag at 2.53–3.24 Å
S ×4 at 0.2019 0.3832 0.2483; neighbours 1 P at 2.04 Å, 3 Ag at 2.55–2.68 Å
S ×4 at 0.2699 0.3124 0.7847; neighbours 1 P at 2.03 Å, 3 Ag at 2.56–3.06 Å
S ×4 at 0.4072 0.1363 0.9880; neighbours 1 P at 2.03 Å, 4 Ag at 2.59–3.07 Å
S ×4 at 0.6769 0.5220 0.2415; neighbours 1 P at 2.03 Å, 4 Ag at 2.52–3.17 Å
S ×4 at 0.6240 0.0137 0.4821; neighbours 1 P at 2.01 Å, 3 Ag at 2.70–2.80 Å
Volume 119.2 Å³ per formula unit, formation energy -0.269 eV/atom

AgScP2S6
Space group P-31c (No. 163), 20 atoms in the conventional cell
Cell: a = 6.151 Å, c = 12.816 Å
Sc ×2 at 0.0000 0.0000 0.7500; neighbours 6 S at 2.59 Å
Ag ×2 at 0.3333 0.6667 0.7500; neighbours 6 S at 2.78 Å
P ×4 at 0.6667 0.3333 0.6644; neighbours 3 S at 2.03 Å, 1 P at 2.19 Å
S ×12 at 0.9683 0.3061 0.8799; neighbours 1 P at 2.03 Å, 1 Sc at 2.59 Å, 1 Ag at 2.78 Å
Volume 209.9 Å³ per formula unit, formation energy -0.797 eV/atom

Ag2Ti2P2S11
Space group Pnma (No. 62), 68 atoms in the conventional cell
Cell: a = 8.498 Å, b = 6.812 Å, c = 23.969 Å
Ti ×8 at 0.2556 0.4955 0.0783; neighbours 7 S at 2.31–2.61 Å
Ag ×4 at 0.3982 0.7500 0.8057; neighbours 5 S at 2.55–3.20 Å
Ag ×4 at 0.8920 0.7500 0.1928; neighbours 5 S at 2.56–3.23 Å
P ×4 at 0.4991 0.7500 0.1528; neighbours 4 S at 2.00–2.06 Å
P ×4 at 0.9970 0.2500 0.1507; neighbours 4 S at 2.01–2.07 Å
S ×8 at 0.9601 0.0033 0.6066; neighbours 1 P at 2.04 Å, 1 Ti at 2.51 Å, 1 Ag at 2.77 Å
S ×4 at 0.6065 0.7500 0.2270; neighbours 1 P at 2.00 Å, 2 Ag at 2.56–2.65 Å
S ×8 at 0.0409 0.0032 0.8930; neighbours 1 P at 2.04 Å, 1 Ti at 2.61 Å, 1 Ag at 2.72 Å
S ×4 at 0.2398 0.2500 0.1571; neighbours 1 P at 2.07 Å, 2 Ti at 2.53 Å, 1 Ag at 3.20 Å
S ×4 at 0.7565 0.7500 0.3450; neighbours 1 P at 2.06 Å, 2 Ti at 2.53 Å, 1 Ag at 3.23 Å
S ×4 at 0.7404 0.7500 0.4853; neighbours 2 Ti at 2.31 Å
S ×4 at 0.3885 0.2500 0.2747; neighbours 1 P at 2.01 Å, 2 Ag at 2.55–2.65 Å
S ×4 at 0.8805 0.2500 0.4827; neighbours 1 S at 2.03 Å, 2 Ti at 2.46 Å
S ×4 at 0.1414 0.2500 0.0151; neighbours 1 S at 2.03 Å, 2 Ti at 2.46 Å
Volume 346.9 Å³ per formula unit, formation energy -0.674 eV/atom

Ag3YP2S8
Space group C2/c (No. 15), 56 atoms in the conventional cell
Cell: a = 16.876 Å, b = 9.212 Å, c = 9.323 Å, β = 123.24 °
Y ×4 at 0.0000 0.0359 0.2500; neighbours 8 S at 2.75–3.03 Å
Ag ×8 at 0.8484 0.6168 0.2285; neighbours 4 S at 2.57–2.66 Å
Ag ×4 at 0.5000 0.9267 0.2500; neighbours 4 S at 2.53–2.68 Å
P ×8 at 0.9012 0.7579 0.9316; neighbours 4 S at 2.03–2.07 Å
S ×8 at 0.9584 0.1760 0.9221; neighbours 1 P at 2.07 Å, 1 Ag at 2.58 Å, 2 Y at 2.85–3.03 Å
S ×8 at 0.6368 0.2629 0.8163; neighbours 1 P at 2.03 Å, 1 Ag at 2.68 Å, 1 Y at 2.75 Å
S ×8 at 0.6263 0.9462 0.0217; neighbours 1 P at 2.04 Å, 3 Ag at 2.53–2.66 Å
S ×8 at 0.6682 0.4089 0.5192; neighbours 1 P at 2.03 Å, 1 Ag at 2.57 Å, 1 Y at 2.81 Å
Volume 303.1 Å³ per formula unit, formation energy -0.687 eV/atom

AgScP2Se6
Space group P-31c (No. 163), 20 atoms in the conventional cell
Cell: a = 6.443 Å, c = 13.279 Å
Sc ×2 at 0.0000 0.0000 0.2500; neighbours 6 Se at 2.71 Å
Ag ×2 at 0.3333 0.6667 0.7500; neighbours 6 Se at 2.89 Å
P ×4 at 0.6667 0.3333 0.6666; neighbours 3 Se at 2.19 Å, 1 P at 2.22 Å
Se ×12 at 0.6695 0.6912 0.1182; neighbours 1 P at 2.19 Å, 1 Sc at 2.71 Å, 1 Ag at 2.89 Å
Volume 238.7 Å³ per formula unit, formation energy -0.634 eV/atom

Ag7PSe6
Space group P1 (No. 1), 14 atoms in the conventional cell
Cell: a = 7.546 Å, b = 7.596 Å, c = 7.604 Å, α = 90.72 °, β = 119.44 °, γ = 119.43 °
Ag ×1 at 0.9422 0.7958 0.6120; neighbours 4 Se at 2.65–2.75 Å
Ag ×1 at 0.9917 0.7498 0.2771; neighbours 4 Se at 2.62–3.08 Å
Ag ×1 at 0.6028 0.1810 0.2672; neighbours 4 Se at 2.65–2.74 Å
Ag ×1 at 0.2095 0.5029 0.0083; neighbours 5 Se at 2.56–3.22 Å
Ag ×1 at 0.5403 0.7361 0.8890; neighbours 4 Se at 2.66–2.86 Å
Ag ×1 at 0.0080 0.2725 0.2541; neighbours 4 Se at 2.63–3.13 Å
Ag ×1 at 0.4085 0.7188 0.4544; neighbours 3 Se at 2.56–3.07 Å
P ×1 at 0.5544 0.2757 0.7479; neighbours 4 Se at 2.19–2.24 Å
Se ×1 at 0.6409 0.8476 0.2768; neighbours 7 Ag at 2.56–3.13 Å
Se ×1 at 0.0764 0.5383 0.5433; neighbours 7 Ag at 2.63–3.22 Å
Se ×1 at 0.3329 0.1926 0.8785; neighbours 1 P at 2.19 Å, 3 Ag at 2.67–3.22 Å
Se ×1 at 0.8243 0.6309 0.8732; neighbours 1 P at 2.23 Å, 4 Ag at 2.62–3.21 Å
Se ×1 at 0.3263 0.1681 0.3930; neighbours 1 P at 2.22 Å, 3 Ag at 2.63–2.67 Å
Se ×1 at 0.7793 0.1402 0.8344; neighbours 1 P at 2.24 Å, 4 Ag at 2.60–3.07 Å
Volume 311.5 Å³ per formula unit, formation energy -0.150 eV/atom

Ag7PSe6
Space group P2_13 (No. 198), 56 atoms in the conventional cell
Cell: a = 10.694 Å
Ag ×12 at 0.0721 0.8955 0.7265; neighbours 4 Se at 2.60–2.86 Å
Ag ×12 at 0.0153 0.0111 0.2785; neighbours 4 Se at 2.60–3.05 Å
Ag ×4 at 0.3431 0.3431 0.3431; neighbours 2 Se at 2.50–2.51 Å
P ×4 at 0.7503 0.7503 0.7503; neighbours 4 Se at 2.21–2.23 Å
Se ×4 at 0.8709 0.8709 0.8709; neighbours 1 P at 2.23 Å, 3 Ag at 2.66 Å
Se ×12 at 0.3556 0.3744 0.8762; neighbours 1 P at 2.21 Å, 3 Ag at 2.60–2.86 Å
Se ×4 at 0.2083 0.2083 0.2083; neighbours 7 Ag at 2.50–3.05 Å
Se ×4 at 0.4789 0.4789 0.4789; neighbours 7 Ag at 2.51–2.76 Å
Volume 305.7 Å³ per formula unit, formation energy -0.173 eV/atom